Crystal structures (computed, ±0.03 eV/atom)

### CoFe3P4O16
Space group Pm (No. 6), 24 atoms in the conventional cell
Cell: a = 4.762 Å, b = 5.760 Å, c = 9.727 Å, β = 90.46 °
Fe ×1; neighbours 6 O at 1.90–2.13 Å
Fe ×1; neighbours 6 O at 1.91–2.09 Å
Fe ×1; neighbours 6 O at 1.90–2.13 Å
Co ×1; neighbours 6 O at 1.85–2.11 Å
P ×1; neighbours 4 O at 1.51–1.56 Å
P ×1; neighbours 4 O at 1.51–1.57 Å
P ×1; neighbours 4 O at 1.51–1.56 Å
P ×1; neighbours 4 O at 1.50–1.56 Å
O ×1; neighbours 1 P at 1.51 Å, 1 Fe at 1.90 Å
O ×2; neighbours 1 P at 1.56 Å, 1 Co at 2.07 Å, 1 Fe at 2.09 Å
O ×1; neighbours 1 P at 1.50 Å, 1 Fe at 1.90 Å
O ×1; neighbours 1 P at 1.52 Å, 1 Co at 1.85 Å
O ×2; neighbours 1 P at 1.57 Å, 2 Fe at 2.03–2.13 Å
O ×1; neighbours 1 P at 1.51 Å, 1 Fe at 1.94 Å
O ×1; neighbours 1 P at 1.51 Å, 1 Fe at 1.92 Å
O ×2; neighbours 1 P at 1.56 Å, 1 Fe at 2.02 Å, 1 Co at 2.11 Å
O ×1; neighbours 1 P at 1.51 Å, 1 Fe at 1.90 Å
O ×1; neighbours 1 P at 1.51 Å, 1 Fe at 1.91 Å
O ×2; neighbours 1 P at 1.56 Å, 2 Fe at 2.04–2.13 Å
O ×1; neighbours 1 P at 1.52 Å, 1 Co at 1.87 Å
Volume 266.8 Å³ per formula unit, formation energy -2.134 eV/atom

---

### Co3Fe4P6O24
Space group P-1 (No. 2), 37 atoms in the conventional cell
Cell: a = 6.318 Å, b = 7.872 Å, c = 9.252 Å, α = 104.56 °, β = 108.61 °, γ = 101.56 °
Fe ×2; neighbours 6 O at 1.86–2.07 Å
Fe ×2; neighbours 6 O at 1.89–2.16 Å
Co ×2; neighbours 5 O at 1.99–2.13 Å
Co ×1; neighbours 6 O at 2.03–2.20 Å
P ×2; neighbours 4 O at 1.50–1.56 Å
P ×2; neighbours 4 O at 1.51–1.55 Å
P ×2; neighbours 4 O at 1.49–1.56 Å
O ×2; neighbours 1 P at 1.50 Å, 1 Fe at 1.92 Å
O ×2; neighbours 1 P at 1.56 Å, 1 Fe at 2.03 Å, 1 Co at 2.17 Å
O ×2; neighbours 1 P at 1.55 Å, 1 Co at 2.04 Å, 1 Fe at 2.08 Å
O ×2; neighbours 1 P at 1.55 Å, 1 Fe at 1.99 Å, 1 Co at 2.13 Å
O ×2; neighbours 1 P at 1.56 Å, 1 Co at 2.02 Å, 1 Fe at 2.02 Å
O ×2; neighbours 1 P at 1.49 Å, 1 Co at 2.03 Å
O ×2; neighbours 1 P at 1.55 Å, 2 Fe at 2.02–2.16 Å
O ×2; neighbours 1 P at 1.54 Å, 2 Co at 1.99–2.20 Å
O ×2; neighbours 1 P at 1.55 Å, 2 Fe at 2.03–2.06 Å
O ×2; neighbours 1 P at 1.51 Å, 1 Fe at 1.89 Å
O ×2; neighbours 1 P at 1.52 Å, 1 Fe at 1.86 Å
O ×2; neighbours 1 P at 1.54 Å, 1 Co at 2.02 Å, 1 Fe at 2.07 Å
Volume 401.8 Å³ per formula unit, formation energy -2.181 eV/atom

---

### Co3FeP4O16
Space group Pm (No. 6), 24 atoms in the conventional cell
Cell: a = 4.773 Å, b = 5.773 Å, c = 9.616 Å, β = 90.57 °
Fe ×1; neighbours 6 O at 1.90–2.10 Å
Co ×1; neighbours 6 O at 1.85–2.08 Å
Co ×1; neighbours 6 O at 1.84–2.12 Å
Co ×1; neighbours 6 O at 1.84–2.09 Å
P ×1; neighbours 4 O at 1.51–1.55 Å
P ×1; neighbours 4 O at 1.51–1.56 Å
P ×1; neighbours 4 O at 1.52–1.55 Å
P ×1; neighbours 4 O at 1.52–1.56 Å
O ×1; neighbours 1 P at 1.51 Å, 1 Fe at 1.92 Å
O ×2; neighbours 1 P at 1.55 Å, 2 Co at 2.07 Å
O ×1; neighbours 1 P at 1.52 Å, 1 Co at 1.84 Å
O ×1; neighbours 1 P at 1.52 Å, 1 Co at 1.85 Å
O ×2; neighbours 1 P at 1.56 Å, 1 Co at 2.09 Å, 1 Fe at 2.10 Å
O ×1; neighbours 1 P at 1.52 Å, 1 Co at 1.86 Å
O ×1; neighbours 1 P at 1.53 Å, 1 Co at 1.84 Å
O ×2; neighbours 1 P at 1.55 Å, 2 Co at 2.08 Å
O ×1; neighbours 1 P at 1.51 Å, 1 Fe at 1.90 Å
O ×1; neighbours 1 P at 1.52 Å, 1 Co at 1.84 Å
O ×2; neighbours 1 P at 1.56 Å, 1 Fe at 2.04 Å, 1 Co at 2.12 Å
O ×1; neighbours 1 P at 1.52 Å, 1 Co at 1.89 Å
Volume 265.0 Å³ per formula unit, formation energy -1.982 eV/atom

Crystal structures (±0.03 eV per atom)

CoFe3Sb2P6O24
Space group R3 (No. 146), 108 atoms in the conventional cell
Cell: a = 8.535 Å, c = 22.046 Å
Fe ×3; neighbours 6 O at 1.97–2.01 Å
Fe ×3; neighbours 6 O at 1.87–2.15 Å
Fe ×3; neighbours 6 O at 1.97–2.01 Å
Co ×3; neighbours 6 O at 1.85–2.15 Å
Sb ×3; neighbours 3 O at 2.04 Å
Sb ×3; neighbours 3 O at 2.06 Å
P ×9; neighbours 4 O at 1.50–1.59 Å
P ×9; neighbours 4 O at 1.50–1.59 Å
O ×9; neighbours 1 P at 1.52 Å, 1 Fe at 1.87 Å
O ×9; neighbours 1 P at 1.51 Å, 1 Fe at 2.01 Å
O ×9; neighbours 1 P at 1.53 Å, 1 Co at 1.85 Å
O ×9; neighbours 1 P at 1.59 Å, 1 Sb at 2.06 Å, 1 Fe at 2.15 Å
O ×9; neighbours 1 P at 1.50 Å, 1 Fe at 1.97 Å
O ×9; neighbours 1 P at 1.59 Å, 1 Sb at 2.04 Å, 1 Co at 2.15 Å
O ×9; neighbours 1 P at 1.51 Å, 1 Fe at 2.01 Å
O ×9; neighbours 1 P at 1.50 Å, 1 Fe at 1.97 Å
Volume 463.6 Å³ per formula unit, formation energy -75.41 eV per formula unit

Co2Fe3SbP6O24
Space group R3 (No. 146), 108 atoms in the conventional cell
Cell: a = 8.520 Å, c = 20.529 Å
Fe ×3; neighbours 6 O at 1.93–2.05 Å
Fe ×3; neighbours 6 O at 1.91–2.05 Å
Fe ×3; neighbours 6 O at 1.91–2.04 Å
Co ×3; neighbours 6 O at 2.09–2.22 Å
Co ×3; neighbours 6 O at 2.13–2.14 Å
Sb ×3; neighbours 6 O at 1.91–1.98 Å
P ×9; neighbours 4 O at 1.50–1.56 Å
P ×9; neighbours 4 O at 1.50–1.60 Å
O ×9; neighbours 1 P at 1.50 Å, 1 Fe at 1.91 Å
O ×9; neighbours 1 P at 1.53 Å, 1 Fe at 2.05 Å, 1 Co at 2.09 Å
O ×9; neighbours 1 P at 1.56 Å, 1 Sb at 1.91 Å
O ×9; neighbours 1 P at 1.53 Å, 1 Fe at 2.05 Å, 1 Co at 2.13 Å
O ×9; neighbours 1 P at 1.50 Å, 1 Fe at 1.91 Å
O ×9; neighbours 1 P at 1.60 Å, 1 Sb at 1.98 Å, 1 Co at 2.22 Å
O ×9; neighbours 1 P at 1.53 Å, 1 Fe at 2.04 Å, 1 Co at 2.14 Å
O ×9; neighbours 1 P at 1.50 Å, 1 Fe at 1.93 Å
Volume 430.2 Å³ per formula unit, formation energy -77.48 eV per formula unit

Co2Fe3SnP6O24
Space group R3 (No. 146), 108 atoms in the conventional cell
Cell: a = 8.539 Å, c = 20.306 Å
Fe ×3; neighbours 6 O at 1.90–2.07 Å
Fe ×3; neighbours 6 O at 1.90–2.05 Å
Fe ×3; neighbours 6 O at 1.90–2.08 Å
Co ×3; neighbours 6 O at 2.08–2.18 Å
Co ×3; neighbours 6 O at 2.06 Å
Sn ×3; neighbours 6 O at 1.96–2.05 Å
P ×9; neighbours 4 O at 1.51–1.55 Å
P ×9; neighbours 4 O at 1.50–1.56 Å
O ×9; neighbours 1 P at 1.51 Å, 1 Fe at 1.90 Å
O ×9; neighbours 1 P at 1.53 Å, 1 Fe at 2.05 Å, 1 Co at 2.08 Å
O ×9; neighbours 1 P at 1.52 Å, 1 Sn at 1.96 Å
O ×9; neighbours 1 P at 1.55 Å, 1 Co at 2.06 Å, 1 Fe at 2.07 Å
O ×9; neighbours 1 P at 1.50 Å, 1 Fe at 1.90 Å
O ×9; neighbours 1 P at 1.56 Å, 1 Sn at 2.05 Å, 1 Co at 2.18 Å
O ×9; neighbours 1 P at 1.55 Å, 1 Co at 2.07 Å, 1 Fe at 2.08 Å
O ×9; neighbours 1 P at 1.51 Å, 1 Fe at 1.90 Å
Volume 427.4 Å³ per formula unit, formation energy -77.07 eV per formula unit